Lowest-energy products of mixtures of solids, 0 K (computed, from a machine-learned potential)

LiI + PtI4: no products of lower energy found

TiO2 + In: no products of lower energy found

---

Crystal structures (±3 kJ/mol per atom)

LiIO4
Space group P2_1/c (No. 14), 24 atoms in the conventional cell
Cell: a = 5.239 Å, b = 8.493 Å, c = 8.324 Å, β = 113.18 °
Li ×4 at 0.9182 0.0357 0.6676
I ×4 at 0.3542 0.2951 0.5714
O ×4 at 0.1332 0.3716 0.0216
O ×4 at 0.3312 0.1024 0.2495
O ×4 at 0.7006 0.2652 0.1300
O ×4 at 0.2481 0.0790 0.8879
Volume 85.1 Å³ per formula unit, formation energy -430 kJ/mol

---

Li2IO6
Space group P6_1 (No. 169), 54 atoms in the conventional cell
Cell: a = 5.427 Å, c = 25.430 Å
Li ×6 at 0.7495 0.3191 0.8415
Li ×6 at 0.4528 0.7441 0.8963
I ×6 at 0.9660 0.9165 0.6508
O ×6 at 0.2568 0.1990 0.7072
O ×6 at 0.6909 0.9232 0.6941
O ×6 at 0.6365 0.0082 0.3474
O ×6 at 0.7283 0.1071 0.4498
O ×6 at 0.1173 0.2612 0.6215
O ×6 at 0.3305 0.1125 0.7545
Volume 108.1 Å³ per formula unit, formation energy -554 kJ/mol

---

LiIO5
Space group Pnnm (No. 58), 28 atoms in the conventional cell
Cell: a = 4.770 Å, b = 5.166 Å, c = 14.325 Å
Li ×4 at 0.0000 0.5000 0.2682
I ×4 at 0.0000 0.0000 0.3907
O ×4 at 0.1344 0.7947 0.5000
O ×8 at 0.7218 0.7420 0.4066
O ×8 at 0.7826 0.1784 0.3115
Volume 88.3 Å³ per formula unit, formation energy -134 kJ/mol

---

RbLi2I3O9
Space group P2_1/c (No. 14), 60 atoms in the conventional cell
Cell: a = 8.297 Å, b = 11.005 Å, c = 11.208 Å, β = 111.61 °
Rb ×4 at 0.7910 0.4568 0.8395
Li ×4 at 0.8727 0.2158 0.6378
Li ×4 at 0.4848 0.2126 0.6496
I ×4 at 0.5851 0.1301 0.9350
I ×4 at 0.0882 0.1795 0.9523
I ×4 at 0.2770 0.4446 0.8243
O ×4 at 0.3680 0.0788 0.9117
O ×4 at 0.3584 0.7956 0.9110
O ×4 at 0.5301 0.2585 0.8276
O ×4 at 0.5418 0.4588 0.1655
O ×4 at 0.8476 0.4573 0.1140
O ×4 at 0.8467 0.5384 0.3450
O ×4 at 0.2422 0.2863 0.0528
O ×4 at 0.0324 0.2377 0.3026
O ×4 at 0.9012 0.2764 0.4873
Volume 237.9 Å³ per formula unit, formation energy -1547 kJ/mol

---

LiVI2O8
Space group P2_1/c (No. 14), 48 atoms in the conventional cell
Cell: a = 9.947 Å, b = 5.141 Å, c = 13.728 Å, β = 118.29 °
Li ×4 at 0.7406 0.2379 0.9331
V ×4 at 0.2330 0.2792 0.4506
I ×4 at 0.5741 0.1766 0.6695
I ×4 at 0.9200 0.6946 0.8274
O ×4 at 0.8887 0.4083 0.0786
O ×4 at 0.1885 0.9148 0.6731
O ×4 at 0.4205 0.9377 0.2056
O ×4 at 0.3848 0.4482 0.0678
O ×4 at 0.9283 0.8796 0.1988
O ×4 at 0.3499 0.9800 0.9719
O ×4 at 0.8613 0.8847 0.9861
O ×4 at 0.6879 0.9163 0.6575
Volume 154.6 Å³ per formula unit, formation energy -1412 kJ/mol

---

LiZnIO4
Space group Ama2 (No. 40), 28 atoms in the conventional cell
Cell: a = 5.865 Å, b = 9.618 Å, c = 7.585 Å
Li ×4 at 0.7500 0.5985 0.4691
Zn ×4 at 0.0000 0.0000 0.6247
I ×4 at 0.7500 0.2501 0.3843
O ×4 at 0.7500 0.9508 0.7965
O ×4 at 0.7500 0.0617 0.4737
O ×8 at 0.9917 0.2903 0.5230
Volume 107.0 Å³ per formula unit, formation energy -786 kJ/mol

---

Li5SbS3I2
Space group Pnnm (No. 58), 44 atoms in the conventional cell
Cell: a = 10.298 Å, b = 13.391 Å, c = 7.440 Å
Li ×8 at 0.0605 0.5976 0.2322
Li ×4 at 0.3155 0.4616 0.5000
Li ×8 at 0.2981 0.7527 0.2494
Sb ×4 at 0.3027 0.4960 0.0000
S ×4 at 0.7999 0.3395 0.0000
S ×8 at 0.6729 0.0663 0.7492
I ×4 at 0.4289 0.2394 0.0000
I ×4 at 0.9432 0.8574 0.0000
Volume 256.5 Å³ per formula unit, formation energy -1309 kJ/mol

---

LiScI3
Space group P-6 (No. 174), 10 atoms in the conventional cell
Cell: a = 7.259 Å, c = 6.724 Å
Li ×2 at 0.3333 0.6667 0.2562
Sc ×2 at 0.0000 0.0000 0.7674
I ×3 at 0.6706 0.6690 0.5000
I ×3 at 0.3418 0.3385 0.0000
Volume 153.4 Å³ per formula unit, formation energy -626 kJ/mol

---

Lowest-energy products of mixtures of solids, 0 K

LiI + Rh: no products of lower energy found
Al2O3 + Pt: no products of lower energy found
RbBr + Ru: no products of lower energy found
3 SnCl4 + 4 Tm ⟶ 3 Sn + 4 TmCl3   -24.56 ± 0.4 eV
2 TmI3 + 3 Sr ⟶ 2 Tm + 3 SrI2   -5.80 ± 0.2 eV
3 PdSe + 2 Tm ⟶ 3 Pd + Tm2Se3   -8.34 ± 0.3 eV

---

Reaction energies between solids at 0 K

2 LiI + Na2O -> Li2O + 2 NaI
Formation energies (eV): LiI -2.820; Na2O -4.291; Li2O -6.229; NaI -3.005.
ΔE = 1×(-6.229) + 2×(-3.005) − 2×(-2.820) − 1×(-4.291) ≈ -2.31 ± 0.12 eV

2 LaF3 + Nd2Te3 -> La2Te3 + 2 NdF3
Formation energies (eV): LaF3 -17.87; Nd2Te3 -8.62; La2Te3 -9.14; NdF3 -17.61.
ΔE = 1×(-9.14) + 2×(-17.61) − 2×(-17.87) − 1×(-8.62) = 0.00 ± 0.4 eV

---

Bond lengths by coordination number

bond,neighbours,"average length, median (Å)","average length, middle 80% (Å)",crystals,example
Li–I,4,2.74,2.67–2.99,14,CsLi2I3
Li–I,6,2.91,2.88–2.99,37,Rb2LiMoI6

---

Reaction energies between solids at 0 K

2 LiI + BaS = Li2S + BaI2
Formation energies (kJ/mol): LiI -272; BaS -473; Li2S -447; BaI2 -610.
ΔE = 1×(-447) + 1×(-610) − 2×(-272) − 1×(-473) = -40 ± 13 kJ/mol

Na2O + BeF2 = 2 NaF + BeO
Formation energies (kJ/mol): Na2O -414; BeF2 -1035; NaF -576; BeO -611.
ΔE = 2×(-576) + 1×(-611) − 1×(-414) − 1×(-1035) = -314 ± 10 kJ/mol

K2Te + Cs2S = K2S + Cs2Te
Formation energies (kJ/mol): K2Te -343.2; Cs2S -361.1; K2S -362.9; Cs2Te -354.6.
ΔE = 1×(-362.9) + 1×(-354.6) − 1×(-343.2) − 1×(-361.1) ≈ -13 ± 17 kJ/mol

2 Ag2Se + HfBr4 = 4 AgBr + HfSe2
Formation energies (kJ/mol): Ag2Se -41.4; HfBr4 -708.7; AgBr -93.9; HfSe2 -444.5.
ΔE = 4×(-93.9) + 1×(-444.5) − 2×(-41.4) − 1×(-708.7) ≈ -29 ± 30 kJ/mol

3 ZnF2 + 2 AlN = Zn3N2 + 2 AlF3
Formation energies (kJ/mol): ZnF2 -772.5; AlN -314.6; Zn3N2 -23.1; AlF3 -1515.1.
ΔE = 1×(-23.1) + 2×(-1515.1) − 3×(-772.5) − 2×(-314.6) ≈ -107 ± 40 kJ/mol

BeO + SrI2 = BeI2 + SrO
Formation energies (kJ/mol): BeO -610.8; SrI2 -567.8; BeI2 -210.0; SrO -593.2.
ΔE = 1×(-210.0) + 1×(-593.2) − 1×(-610.8) − 1×(-567.8) ≈ 375 ± 8 kJ/mol